Crystal structures (calculated, ±1.2 kcal/mol per atom)

Au3S
Space group P2_1 (No. 4), 8 atoms in the conventional cell
Cell: a = 6.166 Å, b = 4.642 Å, c = 6.413 Å, β = 118.38 °
Au ×2 at 0.2032 0.1850 0.3600
Au ×2 at 0.6425 0.1874 0.7863
Au ×2 at 0.6564 0.1850 0.3578
S ×2 at 0.8268 0.9427 0.1496
Volume 80.8 Å³ per formula unit, formation energy 24 kcal/mol

AuTa5S
Space group F-43m (No. 216), 112 atoms in the conventional cell
Cell: a = 12.505 Å
Ta ×24 at 0.5517 0.7500 0.2500
Ta ×24 at 0.7792 0.0000 0.0000
Ta ×16 at 0.5819 0.0819 0.9181
Ta ×16 at 0.3678 0.8678 0.1322
Au ×16 at 0.8495 0.8495 0.8495
S ×16 at 0.8805 0.8805 0.1195
Volume 122.2 Å³ per formula unit, formation energy -63 kcal/mol

Au3Sb
Space group I4/mmm (No. 139), 8 atoms in the conventional cell
Cell: a = 4.170 Å, c = 8.529 Å
Sb ×2 at 0.0000 0.0000 0.0000
Au ×4 at 0.5000 0.0000 0.7500
Au ×2 at 0.0000 0.0000 0.5000
Volume 74.1 Å³ per formula unit, formation energy 11 kcal/mol
Same arrangement of atoms: Tm3Np, Ti3Tl, LiSn3, Rb3Pm